Crystal structures (computed, ±0.03 eV/atom)

### Li2CrFeO4
Space group P-1 (No. 2), 16 atoms in the conventional cell
Cell: a = 5.044 Å, b = 5.071 Å, c = 5.825 Å, α = 73.31 °, β = 90.00 °, γ = 80.46 °
Li ×1 at 0.0000 0.0000 0.0000; neighbours 6 O at 2.11–2.14 Å
Li ×2 at 0.5022 0.0011 0.2478; neighbours 6 O at 2.10–2.15 Å
Li ×1 at 0.0000 0.0000 0.5000; neighbours 6 O at 2.11–2.14 Å
Cr ×2 at 0.7502 0.4998 0.1244; neighbours 6 O at 1.99 Å
Fe ×2 at 0.2502 0.4997 0.3744; neighbours 6 O at 2.02 Å
O ×2 at 0.1189 0.2727 0.1788; neighbours 2 Cr at 1.99 Å, 1 Fe at 2.02 Å, 3 Li at 2.11–2.14 Å
O ×2 at 0.3816 0.7267 0.0655; neighbours 2 Cr at 1.99 Å, 1 Fe at 2.02 Å, 3 Li at 2.10–2.14 Å
O ×2 at 0.6244 0.2701 0.4295; neighbours 1 Cr at 1.99 Å, 2 Fe at 2.02 Å, 3 Li at 2.11–2.15 Å
O ×2 at 0.8761 0.7293 0.3145; neighbours 1 Cr at 1.99 Å, 2 Fe at 2.02 Å, 3 Li at 2.11–2.14 Å
Volume 70.3 Å³ per formula unit, formation energy -2.185 eV/atom

---

### KEu2Si4O10F
Space group P2_1/c (No. 14), 72 atoms in the conventional cell
Cell: a = 11.439 Å, b = 8.424 Å, c = 12.865 Å, β = 123.58 °
K ×4 at 0.1075 0.2176 0.5742; neighbours 8 O at 2.69–3.38 Å, 1 F at 3.12 Å
Eu ×4 at 0.4336 0.0186 0.2207; neighbours 2 F at 2.40–2.63 Å, 6 O at 2.52–2.93 Å
Eu ×4 at 0.5812 0.7188 0.0400; neighbours 1 F at 2.42 Å, 6 O at 2.50–3.28 Å
Si ×4 at 0.2551 0.8770 0.5037; neighbours 4 O at 1.58–1.64 Å
Si ×4 at 0.8766 0.4656 0.2586; neighbours 4 O at 1.57–1.64 Å
Si ×4 at 0.2452 0.8432 0.7297; neighbours 4 O at 1.58–1.64 Å
Si ×4 at 0.8078 0.4757 0.5841; neighbours 4 O at 1.58–1.65 Å
O ×4 at 0.3998 0.5413 0.0460; neighbours 1 Si at 1.58 Å, 3 Eu at 2.52–2.59 Å
O ×4 at 0.7354 0.6250 0.4969; neighbours 1 Si at 1.58 Å, 2 Eu at 2.50–2.53 Å, 1 K at 2.76 Å
O ×4 at 0.2481 0.4271 0.7642; neighbours 1 Si at 1.57 Å, 2 Eu at 2.50–2.52 Å, 1 K at 2.71 Å
O ×4 at 0.9731 0.0457 0.1381; neighbours 2 Si at 1.62 Å, 1 K at 2.90 Å
O ×4 at 0.2698 0.8163 0.0005; neighbours 2 Si at 1.64 Å, 1 Eu at 2.93 Å
O ×4 at 0.2133 0.5187 0.3002; neighbours 2 Si at 1.63 Å, 1 K at 3.16 Å, 1 Eu at 3.28 Å
O ×4 at 0.4018 0.7193 0.3092; neighbours 1 Si at 1.58 Å, 3 Eu at 2.56–2.87 Å
O ×4 at 0.2032 0.5798 0.0960; neighbours 2 Si at 1.64 Å, 2 K at 2.69–3.19 Å
O ×4 at 0.1237 0.7916 0.1857; neighbours 2 Si at 1.63 Å, 1 K at 2.96 Å
O ×4 at 0.1244 0.5642 0.8678; neighbours 2 Si at 1.63 Å, 1 K at 3.38 Å
F ×4 at 0.4253 0.3129 0.2857; neighbours 3 Eu at 2.40–2.63 Å, 1 K at 3.12 Å
Volume 258.2 Å³ per formula unit, formation energy -3.284 eV/atom

---

Crystal structures (±0.03 eV per atom)

### La2Sc2O5
Space group Imma (No. 74), 36 atoms in the conventional cell
Cell: a = 5.639 Å, b = 16.056 Å, c = 5.709 Å
La ×8 at 0.0000 0.8715 0.5104; neighbours 10 O at 2.39–3.31 Å
Sc ×4 at 0.0000 0.5000 0.0000; neighbours 6 O at 2.07 Å
Sc ×4 at 0.5000 0.7500 0.4752; neighbours 4 O at 2.03–2.11 Å
O ×8 at 0.2500 0.5309 0.7500; neighbours 2 Sc at 2.07 Å, 4 La at 2.51–3.28 Å
O ×8 at 0.5000 0.8745 0.4089; neighbours 2 Sc at 2.03–2.08 Å, 4 La at 2.39–3.31 Å
O ×4 at 0.2500 0.7500 0.7500; neighbours 2 Sc at 2.11 Å, 4 La at 2.77 Å
Volume 129.2 Å³ per formula unit, formation energy -31.63 eV per formula unit

### RbInCl3
Space group Pm (No. 6), 5 atoms in the conventional cell
Cell: a = 5.312 Å, b = 5.312 Å, c = 5.312 Å, β = 90.12 °
Rb ×1 at 0.9957 0.0000 0.9964; neighbours 12 Cl at 3.71–3.81 Å
In ×1 at 0.4982 0.5000 0.4871; neighbours 6 Cl at 2.65 Å
Cl ×1 at 0.4972 0.0000 0.4848; neighbours 2 In at 2.66 Å, 4 Rb at 3.71–3.81 Å
Cl ×1 at 0.5004 0.5000 0.9863; neighbours 2 In at 2.65 Å, 4 Rb at 3.74–3.77 Å
Cl ×1 at 0.9984 0.5000 0.4854; neighbours 2 In at 2.66 Å, 4 Rb at 3.72–3.80 Å
Volume 149.9 Å³ per formula unit, formation energy -7.87 eV per formula unit

### Li2CuNiO4
Space group P-1 (No. 2), 8 atoms in the conventional cell
Cell: a = 2.888 Å, b = 4.926 Å, c = 4.968 Å, α = 108.68 °, β = 90.72 °, γ = 91.25 °
Li ×1 at 0.0000 0.0000 0.0000; neighbours 6 O at 2.05–2.15 Å
Li ×1 at 0.5000 0.5000 0.0000; neighbours 6 O at 2.06–2.14 Å
Cu ×1 at 0.0000 0.5000 0.5000; neighbours 6 O at 1.97–2.00 Å
Ni ×1 at 0.5000 0.0000 0.5000; neighbours 6 O at 1.89–2.09 Å
O ×2 at 0.0347 0.7585 0.2685; neighbours 2 Ni at 1.89–2.09 Å, 1 Cu at 1.97 Å, 3 Li at 2.05–2.14 Å
O ×2 at 0.4901 0.2488 0.2782; neighbours 1 Ni at 1.89 Å, 2 Cu at 1.98–2.00 Å, 3 Li at 2.05–2.15 Å
Volume 66.9 Å³ per formula unit, formation energy -10.98 eV per formula unit

### MgCoFeO4
Space group P2/m (No. 10), 7 atoms in the conventional cell
Cell: a = 5.065 Å, b = 2.912 Å, c = 5.083 Å, β = 107.87 °
Mg ×1 at 0.5000 0.5000 0.5000; neighbours 6 O at 2.07 Å
Fe ×1 at 0.5000 0.0000 0.0000; neighbours 6 O at 1.87–1.91 Å
Co ×1 at 0.0000 0.5000 0.0000; neighbours 6 O at 2.06–2.11 Å
O ×2 at 0.7079 0.5000 0.2075; neighbours 2 Fe at 1.91 Å, 1 Co at 2.06 Å, 1 Mg at 2.07 Å
O ×2 at 0.2768 0.0000 0.2317; neighbours 1 Fe at 1.87 Å, 2 Mg at 2.08 Å, 2 Co at 2.11 Å
Volume 71.4 Å³ per formula unit, formation energy -12.54 eV per formula unit